Crystal structures (calculated, ±3 kJ/mol per atom)

### Ca2Nb2MoO8
Space group P-1 (No. 2), 26 atoms in the conventional cell
Cell: a = 5.380 Å, b = 6.311 Å, c = 9.618 Å, α = 108.75 °, β = 91.58 °, γ = 91.34 °
Ca ×2 at 0.2443 0.4456 0.5704; neighbours 7 O at 2.21–2.73 Å
Ca ×2 at 0.2463 0.8953 0.3837; neighbours 8 O at 2.18–3.00 Å
Nb ×2 at 0.2239 0.2833 0.2088; neighbours 6 O at 1.86–2.26 Å
Nb ×2 at 0.2809 0.0095 0.7714; neighbours 6 O at 1.91–2.14 Å
Mo ×2 at 0.2060 0.6042 0.0053; neighbours 6 O at 2.08–2.22 Å, 1 Mo at 2.53 Å
O ×2 at 0.8898 0.1870 0.1171; neighbours 2 Nb at 1.97–2.09 Å, 1 Mo at 2.09 Å
O ×2 at 0.6294 0.0670 0.8579; neighbours 2 Nb at 2.01–2.26 Å, 1 Mo at 2.22 Å, 1 Ca at 2.52 Å
O ×2 at 0.4458 0.4189 0.1057; neighbours 1 Nb at 1.92 Å, 2 Mo at 2.17 Å
O ×2 at 0.1073 0.2710 0.8777; neighbours 1 Nb at 1.92 Å, 2 Mo at 2.08–2.11 Å, 1 Ca at 3.00 Å
O ×2 at 0.4972 0.2580 0.3536; neighbours 2 Nb at 2.04–2.14 Å, 3 Ca at 2.22–2.73 Å
O ×2 at 0.0020 0.8396 0.6379; neighbours 2 Nb at 2.00–2.25 Å, 4 Ca at 2.22–2.92 Å
O ×2 at 0.6598 0.8619 0.3798; neighbours 1 Nb at 1.91 Å, 3 Ca at 2.21–2.33 Å
O ×2 at 0.8478 0.4544 0.6432; neighbours 1 Nb at 1.86 Å, 3 Ca at 2.18–2.38 Å
Volume 154.4 Å³ per formula unit, formation energy -3435 kJ/mol

### RbV2SbO8
Space group Pnma (No. 62), 48 atoms in the conventional cell
Cell: a = 14.644 Å, b = 5.555 Å, c = 8.636 Å
Rb ×4 at 0.8846 0.2500 0.5483; neighbours 11 O at 2.82–3.25 Å
V ×4 at 0.5262 0.2500 0.2968; neighbours 4 O at 1.61–1.78 Å
V ×4 at 0.7165 0.7500 0.4922; neighbours 4 O at 1.60–1.76 Å
Sb ×4 at 0.1202 0.2500 0.8153; neighbours 6 O at 1.96 Å
O ×8 at 0.7930 0.9909 0.1083; neighbours 1 V at 1.76 Å, 1 Sb at 1.96 Å, 1 Rb at 2.97 Å
O ×8 at 0.5376 0.0033 0.7670; neighbours 1 V at 1.78 Å, 1 Sb at 1.96 Å, 2 Rb at 3.03–3.07 Å
O ×4 at 0.1185 0.2500 0.3033; neighbours 1 V at 1.61 Å, 2 Rb at 3.06 Å
O ×4 at 0.3671 0.2500 0.6264; neighbours 1 V at 1.60 Å, 1 Rb at 2.82 Å
O ×4 at 0.1802 0.2500 0.6123; neighbours 1 V at 1.76 Å, 1 Sb at 1.96 Å, 2 Rb at 3.25 Å
O ×4 at 0.5495 0.2500 0.4914; neighbours 1 V at 1.72 Å, 1 Sb at 1.96 Å
Volume 175.6 Å³ per formula unit, formation energy -2534 kJ/mol

* * *

Crystal structures (±0.03 eV per atom)

### ZnSm2S4
Space group I-42d (No. 122), 28 atoms in the conventional cell
Cell: a = 8.266 Å, c = 8.744 Å
Sm ×8 at 0.2500 0.8473 0.3750; neighbours 8 S at 2.69–3.45 Å
Zn ×4 at 0.5000 0.5000 0.5000; neighbours 4 S at 2.48 Å
S ×16 at 0.7840 0.0644 0.6798; neighbours 1 Zn at 2.48 Å, 4 Sm at 2.69–3.45 Å
Volume 149.4 Å³ per formula unit, formation energy -12.87 eV per formula unit
Same arrangement of atoms: MgLa2S4, MgDy2S4, MgPr2S4, CdGd2S4

### Li4Ni5SbO12
Space group C2 (No. 5), 44 atoms in the conventional cell
Cell: a = 5.022 Å, b = 8.648 Å, c = 9.788 Å, β = 97.55 °
Li ×4 at 0.3848 0.8481 0.2400; neighbours 5 O at 2.04–2.13 Å
Li ×4 at 0.3747 0.1961 0.2423; neighbours 5 O at 1.97–2.28 Å
Ni ×2 at 0.5000 0.6821 0.0000; neighbours 6 O at 1.84–1.94 Å
Ni ×2 at 0.5000 0.8064 0.5000; neighbours 6 O at 1.88–2.07 Å
Ni ×2 at 0.5000 0.0143 0.0000; neighbours 6 O at 1.87–2.01 Å
Ni ×2 at 0.5000 0.1415 0.5000; neighbours 6 O at 2.02–2.04 Å
Ni ×2 at 0.5000 0.3520 0.0000; neighbours 6 O at 1.89–2.09 Å
Sb ×2 at 0.5000 0.4730 0.5000; neighbours 6 O at 1.96–2.00 Å
O ×4 at 0.3745 0.6486 0.6068; neighbours 2 Ni at 1.88–2.03 Å, 1 Sb at 1.99 Å, 1 Li at 2.10 Å
O ×4 at 0.3300 0.8355 0.8914; neighbours 3 Ni at 1.84–2.09 Å, 2 Li at 1.97–2.05 Å
O ×4 at 0.2037 0.0158 0.0976; neighbours 3 Ni at 1.87–1.94 Å, 2 Li at 2.13–2.20 Å
O ×4 at 0.3676 0.9635 0.6064; neighbours 2 Ni at 1.89–2.02 Å, 1 Sb at 2.00 Å, 1 Li at 2.08 Å
O ×4 at 0.3030 0.1930 0.9011; neighbours 3 Ni at 1.89–2.01 Å, 2 Li at 2.06–2.28 Å
O ×4 at 0.3722 0.3139 0.6184; neighbours 1 Sb at 1.96 Å, 2 Li at 2.01–2.04 Å, 2 Ni at 2.04–2.07 Å
Volume 210.7 Å³ per formula unit, formation energy -32.80 eV per formula unit